Relaxed crystal structures (calculated, ±0.7 kcal/mol per atom)

### NaTiPO5
Space group Pnma (No. 62), 32 atoms in the conventional cell
Cell: a = 7.414 Å, b = 6.445 Å, c = 7.680 Å
Na ×4 at 0.5000 0.0000 0.0000; neighbours 6 O at 2.22–2.36 Å
Ti ×4 at 0.6695 0.2500 0.2857; neighbours 6 O at 1.70–2.22 Å
P ×4 at 0.6225 0.7500 0.3915; neighbours 4 O at 1.53–1.55 Å
O ×4 at 0.5578 0.2500 0.5114; neighbours 1 P at 1.53 Å, 1 Ti at 1.92 Å
O ×4 at 0.6058 0.7500 0.8295; neighbours 2 Ti at 1.70–2.22 Å, 2 Na at 2.22 Å
O ×8 at 0.6353 0.5581 0.2742; neighbours 1 P at 1.53 Å, 1 Ti at 2.00 Å, 1 Na at 2.36 Å
O ×4 at 0.7187 0.2500 0.0220; neighbours 1 P at 1.55 Å, 1 Ti at 2.06 Å, 2 Na at 2.29 Å
Volume 91.8 Å³ per formula unit, formation energy -525 kcal/mol

### NaTi2P3O12
Space group R-3c (No. 167), 108 atoms in the conventional cell
Cell: a = 8.494 Å, c = 21.609 Å
Na ×6 at 0.6667 0.3333 0.8333; neighbours 6 O at 2.42 Å
Ti ×12 at 0.3333 0.6667 0.8112; neighbours 6 O at 1.89–1.97 Å
P ×18 at 0.0000 0.2886 0.7500; neighbours 4 O at 1.52 Å
O ×36 at 0.8092 0.9731 0.9131; neighbours 1 P at 1.52 Å, 1 Ti at 1.97 Å, 1 Na at 2.42 Å
O ×36 at 0.1566 0.6852 0.9745; neighbours 1 P at 1.53 Å, 1 Ti at 1.89 Å
Volume 225.0 Å³ per formula unit, formation energy -1176 kcal/mol
Same arrangement of atoms: LiSn2P3O12, Fe2SbP3O12, LiGe2P3O12, NiFe2P3O12

### NaTi2P4O14
Space group P1 (No. 1), 21 atoms in the conventional cell
Cell: a = 4.849 Å, b = 6.884 Å, c = 8.072 Å, α = 90.66 °, β = 93.97 °, γ = 105.31 °
Na ×1 at 0.8519 0.0020 0.9836; neighbours 5 O at 2.31–2.61 Å
Ti ×1 at 0.5008 0.4956 0.0021; neighbours 6 O at 1.96–2.09 Å
Ti ×1 at 0.0064 0.9986 0.5000; neighbours 6 O at 1.90–1.99 Å
P ×1 at 0.0094 0.6278 0.7577; neighbours 4 O at 1.50–1.59 Å
P ×1 at 0.9963 0.3725 0.2461; neighbours 4 O at 1.50–1.59 Å
P ×1 at 0.6257 0.2362 0.6963; neighbours 4 O at 1.51–1.59 Å
P ×1 at 0.3864 0.7651 0.3041; neighbours 4 O at 1.51–1.60 Å
O ×1 at 0.2615 0.5495 0.8114; neighbours 1 P at 1.50 Å, 1 Ti at 1.96 Å
O ×1 at 0.7414 0.4493 0.1952; neighbours 1 P at 1.50 Å, 1 Ti at 1.96 Å
O ×1 at 0.7916 0.4561 0.6437; neighbours 2 P at 1.59 Å
O ×1 at 0.2205 0.5442 0.3554; neighbours 2 P at 1.59 Å
O ×1 at 0.8253 0.0994 0.6845; neighbours 1 P at 1.52 Å, 1 Ti at 1.99 Å, 1 Na at 2.52 Å
O ×1 at 0.1836 0.8985 0.3191; neighbours 1 P at 1.52 Å, 1 Ti at 1.95 Å
O ×1 at 0.8528 0.6794 0.9004; neighbours 1 P at 1.51 Å, 1 Ti at 2.07 Å, 1 Na at 2.31 Å
O ×1 at 0.1415 0.3165 0.0996; neighbours 1 P at 1.51 Å, 1 Ti at 2.06 Å, 1 Na at 2.39 Å
O ×1 at 0.3691 0.1805 0.5712; neighbours 1 P at 1.51 Å, 1 Ti at 1.92 Å
O ×1 at 0.6403 0.8205 0.4318; neighbours 1 P at 1.51 Å, 1 Ti at 1.91 Å
O ×1 at 0.0969 0.8045 0.6449; neighbours 1 P at 1.51 Å, 1 Ti at 1.90 Å
O ×1 at 0.9123 0.1962 0.3597; neighbours 1 P at 1.52 Å, 1 Ti at 1.91 Å
O ×1 at 0.5542 0.2456 0.8752; neighbours 1 P at 1.51 Å, 1 Ti at 2.08 Å, 1 Na at 2.61 Å
O ×1 at 0.4686 0.7552 0.1277; neighbours 1 P at 1.51 Å, 1 Ti at 2.09 Å, 1 Na at 2.52 Å
Volume 259.1 Å³ per formula unit, formation energy -1335 kcal/mol

### Na3TiP8O23
Space group P1 (No. 1), 140 atoms in the conventional cell
Cell: a = 11.881 Å, b = 11.902 Å, c = 11.912 Å, α = 89.96 °, β = 89.96 °, γ = 90.00 °
O: neighbours 1 to 2 P at 1.46–1.62 Å, 0 to 3 Na at 2.34–2.54 Å, 0 to 1 Ti at 1.99–2.05 Å
Na: neighbours 6 O at 2.34–2.54 Å
P: neighbours 4 O at 1.46–1.62 Å
Ti: neighbours 6 O at 1.99–2.05 Å
Volume 421.1 Å³ per formula unit, formation energy -2042 kcal/mol